## Relaxed crystal structures (calculated, ±1.2 kcal/mol per atom)

### MgSmGa
Space group P-62m (No. 189), 9 atoms in the conventional cell
Cell: a = 7.359 Å, c = 4.445 Å
Sm ×3 at 0.0000 0.5772 0.0000; neighbours 5 Ga at 3.11 Å, 6 Mg at 3.31–3.50 Å, 6 Sm at 3.81–4.44 Å
Mg ×3 at 0.0000 0.2441 0.5000; neighbours 4 Ga at 2.84–2.86 Å, 2 Mg at 3.11 Å, 6 Sm at 3.31–3.50 Å
Ga ×2 at 0.3333 0.6667 0.5000; neighbours 3 Mg at 2.84 Å, 6 Sm at 3.13 Å
Ga ×1 at 0.0000 0.0000 0.0000; neighbours 6 Mg at 2.86 Å, 3 Sm at 3.11 Å
Volume 69.5 Å³ per formula unit, formation energy −38 kcal/mol

---

### BaSrSmBiO6
Space group P222 (No. 16), 40 atoms in the conventional cell
Cell: a = 8.507 Å, b = 8.563 Å, c = 8.565 Å
Ba ×1 at 0.5000 0.5000 0.0000; neighbours 12 O at 2.89–3.12 Å
Ba ×1 at 0.0000 0.0000 0.5000; neighbours 12 O at 2.89–3.19 Å
Ba ×1 at 0.5000 0.0000 0.5000; neighbours 12 O at 2.71–3.31 Å
Ba ×1 at 0.0000 0.0000 0.0000; neighbours 12 O at 2.74–3.52 Å
Sr ×1 at 0.0000 0.5000 0.5000; neighbours 12 O at 2.54–3.33 Å
Sr ×1 at 0.5000 0.0000 0.0000; neighbours 8 O at 2.52–3.17 Å
Sr ×1 at 0.0000 0.5000 0.0000; neighbours 8 O at 2.59–3.07 Å
Sr ×1 at 0.5000 0.5000 0.5000; neighbours 8 O at 2.61–2.88 Å
Sm ×4 at 0.2507 0.2520 0.7503; neighbours 6 O at 2.25–2.29 Å
Bi ×4 at 0.7488 0.7466 0.2500; neighbours 6 O at 2.07–2.09 Å
O ×4 at 0.2978 0.5097 0.7296; neighbours 1 Bi at 2.07 Å, 1 Sm at 2.25 Å, 2 Sr at 2.61–3.21 Å, 1 Ba at 2.89 Å
O ×4 at 0.5116 0.2119 0.7961; neighbours 1 Bi at 2.09 Å, 1 Sm at 2.28 Å, 1 Sr at 2.52 Å, 2 Ba at 3.02–3.12 Å
O ×4 at 0.2075 0.2796 0.0115; neighbours 1 Bi at 2.09 Å, 1 Sm at 2.28 Å, 1 Sr at 2.59 Å, 2 Ba at 2.98–3.12 Å
O ×4 at 0.2142 0.9879 0.7620; neighbours 1 Bi at 2.09 Å, 1 Sm at 2.29 Å, 3 Ba at 2.74–3.31 Å, 1 Sr at 3.17 Å
O ×4 at 0.9883 0.2907 0.7097; neighbours 1 Bi at 2.09 Å, 1 Sm at 2.28 Å, 2 Sr at 2.54–3.07 Å, 2 Ba at 3.07–3.52 Å
O ×4 at 0.2888 0.2369 0.4896; neighbours 1 Bi at 2.08 Å, 1 Sm at 2.26 Å, 2 Ba at 2.71–3.19 Å, 2 Sr at 2.88–3.33 Å
Volume 156.0 Å³ per formula unit, formation energy −613 kcal/mol